# Crystal structures (computed, from a machine-learned potential, ±0.03 eV/atom)

### Li4Mo3O8
Space group R3m (No. 160), 45 atoms in the conventional cell
Cell: a = 5.709 Å, c = 15.912 Å
Li ×3 at 0.3333 0.6667 0.1716
Li ×3 at 0.3333 0.6667 0.0318
Li ×3 at 0.3333 0.6667 0.3140
Li ×3 at 0.6667 0.3333 0.3201
Mo ×9 at 0.2973 0.1486 0.1668
O ×9 at 0.9922 0.4961 0.2343
O ×9 at 0.1644 0.8356 0.0901
O ×3 at 0.6667 0.3333 0.1010
O ×3 at 0.0000 0.0000 0.2547
Volume 149.7 Å³ per formula unit, formation energy -2.191 eV/atom

### LiMo2O4
Space group I-4m2 (No. 119), 28 atoms in the conventional cell
Cell: a = 6.050 Å, c = 7.847 Å
Li ×2 at 0.0000 0.0000 0.5000
Li ×2 at 0.0000 0.5000 0.2500
Mo ×8 at 0.7320 0.5000 0.6050
O ×8 at 0.7327 0.5000 0.3452
O ×8 at 0.2867 0.0000 0.3759
Volume 71.8 Å³ per formula unit, formation energy -2.054 eV/atom

### Li4Mo5O17
Space group P-1 (No. 2), 52 atoms in the conventional cell
Cell: a = 6.736 Å, b = 9.406 Å, c = 10.768 Å, α = 73.35 °, β = 88.52 °, γ = 69.26 °
Li ×2 at 0.2558 0.0534 0.3603
Li ×2 at 0.8010 0.2838 0.4339
Li ×2 at 0.1910 0.5974 0.3107
Li ×2 at 0.9699 0.7780 0.9435
Mo ×2 at 0.3617 0.8791 0.0256
Mo ×2 at 0.7423 0.5408 0.1491
Mo ×2 at 0.5218 0.7082 0.7965
Mo ×2 at 0.6145 0.6951 0.3906
Mo ×2 at 0.1500 0.0580 0.6646
O ×2 at 0.3098 0.0717 0.0352
O ×2 at 0.3417 0.8268 0.6494
O ×2 at 0.3416 0.9183 0.8418
O ×2 at 0.1355 0.8404 0.0618
O ×2 at 0.7910 0.3494 0.1349
O ×2 at 0.9580 0.5872 0.0961
O ×2 at 0.5514 0.6632 0.9889
O ×2 at 0.7556 0.6005 0.5399
O ×2 at 0.9447 0.9989 0.7300
O ×2 at 0.7502 0.7476 0.7642
O ×2 at 0.5831 0.5118 0.7925
O ×2 at 0.0860 0.1180 0.4965
O ×2 at 0.5438 0.7537 0.1789
O ×2 at 0.5453 0.9047 0.3745
O ×2 at 0.7712 0.4988 0.3281
O ×2 at 0.0983 0.2457 0.6939
O ×2 at 0.3683 0.6735 0.4148
Volume 304.5 Å³ per formula unit, formation energy -2.133 eV/atom

### Li2MoP4O13
Space group P-1 (No. 2), 40 atoms in the conventional cell
Cell: a = 5.198 Å, b = 7.895 Å, c = 12.858 Å, α = 96.41 °, β = 97.29 °, γ = 99.81 °
Li ×2 at 0.9256 0.3197 0.9813
Li ×2 at 0.2455 0.4889 0.4945
Mo ×2 at 0.5605 0.9099 0.2551
P ×2 at 0.0576 0.7464 0.3649
P ×2 at 0.2756 0.4597 0.8269
P ×2 at 0.0620 0.0758 0.1432
P ×2 at 0.4507 0.2955 0.3007
O ×2 at 0.9702 0.3460 0.5417
O ×2 at 0.5385 0.6684 0.1795
O ×2 at 0.7735 0.0063 0.1523
O ×2 at 0.1840 0.4964 0.9295
O ×2 at 0.9716 0.6009 0.2610
O ×2 at 0.0979 0.1737 0.0538
O ×2 at 0.1587 0.2168 0.2512
O ×2 at 0.4196 0.6353 0.7958
O ×2 at 0.5903 0.1498 0.3281
O ×2 at 0.1107 0.1178 0.6498
O ×2 at 0.4624 0.4350 0.3886
O ×2 at 0.2239 0.9326 0.1570
O ×2 at 0.3473 0.8176 0.3594
Volume 255.5 Å³ per formula unit, formation energy -2.412 eV/atom

* * *

# Crystal structures (±0.03 eV per atom)

### LiMoP4O12
Space group C2/c (No. 15), 72 atoms in the conventional cell
Cell: a = 11.950 Å, b = 8.312 Å, c = 9.833 Å, β = 119.75 °
Li ×4 at 0.2500 0.2500 0.5000; neighbours 6 O at 1.95–2.18 Å
Mo ×4 at 0.5000 0.9435 0.2500; neighbours 6 O at 2.08–2.12 Å
P ×8 at 0.4960 0.2685 0.0290; neighbours 4 O at 1.48–1.58 Å
P ×8 at 0.8004 0.9923 0.8015; neighbours 4 O at 1.45–1.60 Å
O ×8 at 0.2315 0.0954 0.3411; neighbours 1 P at 1.45 Å, 1 Li at 1.95 Å
O ×8 at 0.0433 0.7435 0.9150; neighbours 1 P at 1.50 Å, 1 Mo at 2.12 Å, 1 Li at 2.18 Å
O ×8 at 0.4015 0.6315 0.8258; neighbours 2 P at 1.58–1.60 Å
O ×8 at 0.6961 0.9293 0.3208; neighbours 1 P at 1.50 Å, 1 Mo at 2.09 Å, 1 Li at 2.15 Å
O ×8 at 0.5405 0.8752 0.9134; neighbours 1 P at 1.48 Å, 1 Mo at 2.08 Å
O ×8 at 0.1236 0.1141 0.0433; neighbours 2 P at 1.58–1.60 Å
Volume 212.0 Å³ per formula unit, formation energy -42.69 eV per formula unit

### LiMo4P4O22
Space group P1 (No. 1), 31 atoms in the conventional cell
Cell: a = 6.355 Å, b = 7.341 Å, c = 8.912 Å, α = 105.74 °, β = 90.25 °, γ = 90.16 °
Li ×1 at 0.9898 0.5018 0.0114; neighbours 6 O at 2.06–2.34 Å
Mo ×1 at 0.7493 0.8388 0.1566; neighbours 6 O at 1.64–2.33 Å
Mo ×1 at 0.7488 0.6056 0.7040; neighbours 6 O at 1.68–2.16 Å
Mo ×1 at 0.2519 0.3916 0.2958; neighbours 6 O at 1.68–2.14 Å
Mo ×1 at 0.2548 0.1705 0.8505; neighbours 6 O at 1.65–2.25 Å
P ×1 at 0.2505 0.9186 0.1134; neighbours 4 O at 1.49–1.59 Å
P ×1 at 0.7530 0.4855 0.3251; neighbours 4 O at 1.51–1.54 Å
P ×1 at 0.2499 0.5125 0.6731; neighbours 4 O at 1.51–1.58 Å
P ×1 at 0.7528 0.0796 0.8850; neighbours 4 O at 1.49–1.57 Å
O ×1 at 0.7527 0.9688 0.3386; neighbours 1 Mo at 1.64 Å
O ×1 at 0.4446 0.7957 0.1060; neighbours 1 P at 1.52 Å, 1 Mo at 1.99 Å
O ×1 at 0.0602 0.7884 0.1066; neighbours 1 P at 1.53 Å, 1 Mo at 2.04 Å, 1 Li at 2.09 Å
O ×1 at 0.7551 0.9093 0.7485; neighbours 1 P at 1.49 Å, 1 Mo at 2.16 Å
O ×1 at 0.2445 0.9784 0.9546; neighbours 1 P at 1.59 Å, 1 Mo at 1.89 Å
O ×1 at 0.7737 0.5766 0.1887; neighbours 1 P at 1.54 Å, 1 Mo at 2.03 Å, 1 Li at 2.06 Å
O ×1 at 0.2494 0.6281 0.3633; neighbours 1 Mo at 1.68 Å
O ×1 at 0.7370 0.6361 0.4788; neighbours 1 P at 1.51 Å, 1 Mo at 2.08 Å
O ×1 at 0.0583 0.6384 0.6844; neighbours 1 P at 1.52 Å, 1 Mo at 2.00 Å
O ×1 at 0.4415 0.6433 0.7062; neighbours 1 P at 1.53 Å, 1 Mo at 1.97 Å
O ×1 at 0.2306 0.3633 0.0930; neighbours 2 Mo at 1.77–2.25 Å, 1 Li at 2.07 Å
O ×1 at 0.7682 0.6354 0.9053; neighbours 2 Mo at 1.75–2.33 Å, 1 Li at 2.08 Å
O ×1 at 0.5571 0.3568 0.2955; neighbours 1 P at 1.54 Å, 1 Mo at 1.96 Å
O ×1 at 0.9437 0.3568 0.3186; neighbours 1 P at 1.53 Å, 1 Mo at 1.99 Å
O ×1 at 0.2653 0.3597 0.5217; neighbours 1 P at 1.51 Å, 1 Mo at 2.09 Å
O ×1 at 0.7477 0.3690 0.6371; neighbours 1 Mo at 1.68 Å
O ×1 at 0.2358 0.4161 0.8106; neighbours 1 P at 1.58 Å, 1 Mo at 1.93 Å, 1 Li at 2.34 Å
O ×1 at 0.7509 0.0371 0.0428; neighbours 1 P at 1.52 Å, 1 Mo at 1.99 Å
O ×1 at 0.2472 0.0903 0.2484; neighbours 1 P at 1.49 Å, 1 Mo at 2.14 Å
O ×1 at 0.9409 0.2141 0.8848; neighbours 1 P at 1.55 Å, 1 Mo at 2.03 Å, 1 Li at 2.13 Å
O ×1 at 0.5512 0.2015 0.8813; neighbours 1 P at 1.57 Å, 1 Mo at 1.91 Å
O ×1 at 0.2433 0.0323 0.6703; neighbours 1 Mo at 1.65 Å
Volume 400.2 Å³ per formula unit, formation energy -68.87 eV per formula unit

### LiMoP2O8
Space group P2_1/c (No. 14), 24 atoms in the conventional cell
Cell: a = 4.976 Å, b = 8.282 Å, c = 7.911 Å, β = 119.75 °
Li ×2 at 0.5000 0.5000 0.5000; neighbours 4 O at 1.81–2.13 Å
Mo ×2 at 0.0000 0.5000 0.0000; neighbours 6 O at 1.86–2.01 Å
P ×4 at 0.6683 0.8177 0.7349; neighbours 4 O at 1.46–1.59 Å
O ×4 at 0.7258 0.6338 0.7641; neighbours 1 P at 1.55 Å, 1 Mo at 2.01 Å, 1 Li at 2.13 Å
O ×4 at 0.7347 0.9009 0.9147; neighbours 1 P at 1.46 Å, 1 Li at 1.81 Å
O ×4 at 0.8840 0.8829 0.6536; neighbours 1 P at 1.59 Å, 1 Mo at 1.86 Å
O ×4 at 0.6615 0.1582 0.4399; neighbours 1 P at 1.55 Å, 1 Mo at 2.00 Å
Volume 141.5 Å³ per formula unit, formation energy -27.38 eV per formula unit

### Li3Mo2P5O18
Space group P-1 (No. 2), 56 atoms in the conventional cell
Cell: a = 6.515 Å, b = 9.476 Å, c = 10.326 Å, α = 97.28 °, β = 92.30 °, γ = 92.84 °
Li ×2 at 0.9750 0.9892 0.1388; neighbours 4 O at 1.83–2.22 Å
Li ×2 at 0.5229 0.2314 0.5833; neighbours 4 O at 1.86–2.22 Å
Li ×2 at 0.1208 0.1960 0.6747; neighbours 4 O at 1.90–2.05 Å
Mo ×2 at 0.3209 0.7702 0.9599; neighbours 6 O at 1.95–2.15 Å
Mo ×2 at 0.7748 0.6468 0.5934; neighbours 6 O at 1.94–2.14 Å
P ×2 at 0.7735 0.9825 0.5988; neighbours 4 O at 1.48–1.62 Å
P ×2 at 0.1707 0.2723 0.0906; neighbours 4 O at 1.49–1.56 Å
P ×2 at 0.5257 0.9674 0.2079; neighbours 4 O at 1.48–1.56 Å
P ×2 at 0.2771 0.5961 0.6449; neighbours 4 O at 1.53–1.55 Å
P ×2 at 0.8375 0.4254 0.8200; neighbours 4 O at 1.47–1.62 Å
O ×2 at 0.1926 0.2473 0.2329; neighbours 1 P at 1.52 Å, 1 Mo at 1.94 Å
O ×2 at 0.3912 0.1584 0.7410; neighbours 1 P at 1.48 Å, 2 Li at 1.93–2.05 Å
O ×2 at 0.7100 0.0980 0.5248; neighbours 1 P at 1.48 Å, 1 Li at 1.86 Å
O ×2 at 0.4163 0.0614 0.3149; neighbours 2 P at 1.55–1.62 Å
O ×2 at 0.0933 0.4258 0.0893; neighbours 2 P at 1.56–1.62 Å
O ×2 at 0.6319 0.7507 0.9752; neighbours 1 P at 1.49 Å, 1 Mo at 2.05 Å
O ×2 at 0.2947 0.6303 0.7937; neighbours 1 P at 1.53 Å, 1 Mo at 2.03 Å
O ×2 at 0.2157 0.1656 0.4868; neighbours 1 P at 1.57 Å, 2 Li at 2.05–2.22 Å, 1 Mo at 2.05 Å
O ×2 at 0.9930 0.1732 0.0254; neighbours 1 P at 1.53 Å, 1 Mo at 2.15 Å, 2 Li at 2.16–2.22 Å
O ×2 at 0.3174 0.6371 0.0889; neighbours 1 P at 1.55 Å, 1 Mo at 1.95 Å
O ×2 at 0.0405 0.9803 0.3111; neighbours 1 P at 1.50 Å, 2 Li at 1.83–1.95 Å
O ×2 at 0.6491 0.0710 0.9003; neighbours 1 P at 1.56 Å, 1 Mo at 1.95 Å
O ×2 at 0.5342 0.3373 0.4141; neighbours 1 P at 1.54 Å, 1 Mo at 2.03 Å, 1 Li at 2.12 Å
O ×2 at 0.7286 0.4675 0.6973; neighbours 1 P at 1.53 Å, 1 Mo at 2.14 Å
O ×2 at 0.0786 0.6513 0.5900; neighbours 1 P at 1.53 Å, 1 Mo at 1.98 Å
O ×2 at 0.3132 0.9324 0.8440; neighbours 1 P at 1.54 Å, 1 Li at 2.06 Å, 1 Mo at 2.07 Å
O ×2 at 0.2680 0.4347 0.5960; neighbours 1 P at 1.55 Å, 1 Mo at 2.01 Å
O ×2 at 0.9831 0.6605 0.2031; neighbours 1 P at 1.47 Å, 1 Li at 1.90 Å
Volume 315.4 Å³ per formula unit, formation energy -65.98 eV per formula unit